# Crystal structures (computed, from a machine-learned potential, ±3 kJ/mol per atom)

### CdV2P2O10
Space group Fdd2 (No. 43), 120 atoms in the conventional cell
Cell: a = 11.519 Å, b = 15.812 Å, c = 7.120 Å
V ×16 at 0.3595 0.6322 0.3543; neighbours 6 O at 1.61–2.07 Å
Cd ×8 at 0.5000 0.5000 0.0009; neighbours 4 O at 2.31–2.34 Å
P ×16 at 0.4994 0.7921 0.4947; neighbours 4 O at 1.52–1.55 Å
O ×16 at 0.6055 0.7329 0.4724; neighbours 1 P at 1.55 Å, 1 V at 2.05 Å, 1 Cd at 2.31 Å
O ×16 at 0.6406 0.5144 0.7666; neighbours 1 P at 1.55 Å, 1 V at 2.03 Å, 1 Cd at 2.34 Å
O ×16 at 0.4857 0.6518 0.1675; neighbours 1 P at 1.53 Å, 1 V at 1.99 Å
O ×16 at 0.5124 0.6491 0.8265; neighbours 1 P at 1.52 Å, 1 V at 2.00 Å
O ×16 at 0.7503 0.6703 0.7416; neighbours 2 V at 1.61–2.07 Å
Volume 162.1 Å³ per formula unit, formation energy -3531 kJ/mol

---

### CdV2P2O14
Space group P1 (No. 1), 19 atoms in the conventional cell
Cell: a = 6.176 Å, b = 6.251 Å, c = 6.680 Å, α = 90.21 °, β = 97.02 °, γ = 90.27 °
V ×1 at 0.1026 0.0149 0.3753; neighbours 6 O at 1.59–2.11 Å
V ×1 at 0.6423 0.5236 0.5694; neighbours 6 O at 1.57–2.23 Å
Cd ×1 at 0.9958 0.3369 0.9596; neighbours 5 O at 2.12–2.44 Å
P ×1 at 0.6236 0.0211 0.4691; neighbours 4 O at 1.52–1.55 Å
P ×1 at 0.1228 0.5149 0.4773; neighbours 4 O at 1.52–1.55 Å
O ×1 at 0.1252 0.0473 0.6135; neighbours 1 V at 1.59 Å
O ×1 at 0.7942 0.0141 0.3202; neighbours 1 P at 1.54 Å, 1 V at 1.90 Å
O ×1 at 0.6603 0.2128 0.6112; neighbours 1 P at 1.52 Å, 1 V at 1.97 Å
O ×1 at 0.0807 0.3310 0.3258; neighbours 1 P at 1.53 Å, 1 V at 2.01 Å, 1 Cd at 2.44 Å
O ×1 at 0.9625 0.5109 0.6385; neighbours 1 P at 1.55 Å, 1 V at 1.98 Å, 1 Cd at 2.39 Å
O ×1 at 0.6415 0.5179 0.3343; neighbours 1 V at 1.57 Å
O ×1 at 0.3483 0.4996 0.5966; neighbours 1 P at 1.52 Å, 1 V at 1.85 Å
O ×1 at 0.0985 0.7171 0.3515; neighbours 1 P at 1.52 Å, 1 V at 1.87 Å
O ×1 at 0.6423 0.8197 0.6039; neighbours 1 P at 1.55 Å, 1 V at 1.86 Å
O ×1 at 0.4010 0.0285 0.3396; neighbours 1 P at 1.53 Å, 1 V at 1.89 Å
O ×1 at 0.0618 0.0188 0.0577; neighbours 1 V at 2.11 Å, 1 Cd at 2.12 Å
O ×1 at 0.5075 0.3775 0.9651; neighbours 2 O at 1.28–1.44 Å
O ×1 at 0.6839 0.5052 0.9052; neighbours 1 O at 1.44 Å, 1 Cd at 2.19 Å, 1 V at 2.23 Å
O ×1 at 0.3472 0.4991 0.9941; neighbours 1 O at 1.28 Å, 1 Cd at 2.38 Å
Volume 255.9 Å³ per formula unit, formation energy -3227 kJ/mol

---

### Cd2VPO7
Space group P2_1 (No. 4), 22 atoms in the conventional cell
Cell: a = 4.727 Å, b = 10.813 Å, c = 5.608 Å, β = 97.16 °
V ×2 at 0.8590 0.6086 0.3988; neighbours 4 O at 1.68–1.79 Å
Cd ×2 at 0.4006 0.8530 0.3394; neighbours 6 O at 2.20–2.34 Å
Cd ×2 at 0.6293 0.1541 0.1519; neighbours 6 O at 2.22–2.41 Å
P ×2 at 0.1537 0.3857 0.0958; neighbours 4 O at 1.52–1.56 Å
O ×2 at 0.6019 0.6794 0.2144; neighbours 1 V at 1.68 Å, 2 Cd at 2.22–2.25 Å
O ×2 at 0.3781 0.3208 0.2721; neighbours 1 P at 1.53 Å, 2 Cd at 2.31–2.32 Å
O ×2 at 0.7118 0.5497 0.6340; neighbours 1 V at 1.69 Å, 2 Cd at 2.20–2.41 Å
O ×2 at 0.2886 0.4511 0.8943; neighbours 1 P at 1.54 Å, 2 Cd at 2.25–2.34 Å
O ×2 at 0.0180 0.4885 0.2414; neighbours 1 P at 1.56 Å, 1 V at 1.79 Å
O ×2 at 0.1141 0.7096 0.5035; neighbours 1 V at 1.68 Å, 2 Cd at 2.23–2.32 Å
O ×2 at 0.9152 0.2994 0.9904; neighbours 1 P at 1.52 Å, 2 Cd at 2.30–2.33 Å
Volume 142.2 Å³ per formula unit, formation energy -2297 kJ/mol

---

### CdVPO7
Space group P2_1 (No. 4), 20 atoms in the conventional cell
Cell: a = 5.240 Å, b = 6.891 Å, c = 7.160 Å, β = 97.26 °
V ×2 at 0.0517 0.5431 0.5347; neighbours 6 O at 1.63–2.55 Å
Cd ×2 at 0.4897 0.0082 0.0592; neighbours 5 O at 2.24–2.30 Å
P ×2 at 0.0452 0.7437 0.1472; neighbours 4 O at 1.53–1.56 Å
O ×2 at 0.7652 0.7525 0.0568; neighbours 1 P at 1.53 Å, 2 Cd at 2.24–2.28 Å
O ×2 at 0.3413 0.5854 0.6380; neighbours 1 V at 1.63 Å, 1 Cd at 2.30 Å
O ×2 at 0.2366 0.7434 0.0032; neighbours 1 P at 1.53 Å, 2 Cd at 2.25–2.26 Å
O ×2 at 0.3605 0.9511 0.6748; neighbours 1 V at 2.55 Å
O ×2 at 0.0914 0.5611 0.2711; neighbours 1 P at 1.54 Å, 1 V at 1.93 Å
O ×2 at 0.1099 0.9308 0.2654; neighbours 1 P at 1.56 Å, 1 V at 1.92 Å
O ×2 at 0.8987 0.7544 0.5283; neighbours 2 V at 1.66–2.06 Å
Volume 128.2 Å³ per formula unit, formation energy -1719 kJ/mol

---

### Zn7Cd2P6O24
Space group P1 (No. 1), 156 atoms in the conventional cell
Cell: a = 5.920 Å, b = 11.368 Å, c = 26.692 Å, α = 89.42 °, β = 86.19 °, γ = 89.93 °
Zn: neighbours 4 to 5 O at 1.89–2.24 Å
Cd: neighbours 6 to 7 O at 2.13–2.61 Å
P: neighbours 4 O at 1.52–1.56 Å
O: neighbours 1 P at 1.52–1.56 Å, 0 to 2 Zn at 1.89–2.24 Å, 0 to 2 Cd at 2.13–2.61 Å
Volume 448.0 Å³ per formula unit, formation energy -8560 kJ/mol

---

### CdPbO3
Space group Ibca (No. 73), 80 atoms in the conventional cell
Cell: a = 10.230 Å, b = 10.309 Å, c = 10.577 Å
Cd ×8 at 0.2500 0.7177 0.0000; neighbours 6 O at 2.23–2.34 Å
Cd ×8 at 0.0000 0.0000 0.0000; neighbours 6 O at 2.27–2.32 Å
Pb ×8 at 0.2857 0.5000 0.7500; neighbours 6 O at 2.15–2.24 Å
Pb ×8 at 0.0000 0.7500 0.7818; neighbours 6 O at 2.13–2.23 Å
O ×16 at 0.8676 0.0983 0.6500; neighbours 2 Pb at 2.15–2.19 Å, 2 Cd at 2.32–2.34 Å
O ×16 at 0.4064 0.3597 0.6377; neighbours 2 Pb at 2.13–2.24 Å, 2 Cd at 2.27–2.31 Å
O ×16 at 0.8592 0.1306 0.1060; neighbours 2 Pb at 2.17–2.23 Å, 2 Cd at 2.23–2.27 Å
Volume 69.7 Å³ per formula unit, formation energy -547 kJ/mol